Crystal structures (computed, ±5 kJ/mol per atom)

### Li3CrVP4O14
Space group P1 (No. 1), 23 atoms in the conventional cell
Cell: a = 4.890 Å, b = 6.951 Å, c = 8.132 Å, α = 90.54 °, β = 90.44 °, γ = 108.87 °
Li ×1 at 0.8209 0.3399 0.1379
Li ×1 at 0.2766 0.0926 0.3396
Li ×1 at 0.1720 0.6673 0.6459
V ×1 at 0.7930 0.2775 0.5068
Cr ×1 at 0.2126 0.7238 0.9957
P ×1 at 0.6001 0.4808 0.8221
P ×1 at 0.7933 0.9096 0.2032
P ×1 at 0.2176 0.0832 0.7214
P ×1 at 0.3933 0.5235 0.3157
O ×1 at 0.9606 0.1496 0.6936
O ×1 at 0.8684 0.1108 0.2966
O ×1 at 0.8068 0.5336 0.9697
O ×1 at 0.7548 0.5086 0.6605
O ×1 at 0.5534 0.3685 0.3099
O ×1 at 0.3781 0.0726 0.5626
O ×1 at 0.4370 0.2436 0.8458
O ×1 at 0.6269 0.7439 0.3338
O ×1 at 0.6033 0.9003 0.0559
O ×1 at 0.3747 0.5882 0.8262
O ×1 at 0.2299 0.5162 0.1546
O ×1 at 0.2000 0.5016 0.4614
O ×1 at 0.1512 0.8826 0.8107
O ×1 at 0.0807 0.8768 0.1691
Volume 261.5 Å³ per formula unit, formation energy −5691 kJ/mol

### Cu2MnP2O9
Space group P2_1/c (No. 14), 56 atoms in the conventional cell
Cell: a = 5.314 Å, b = 6.036 Å, c = 20.361 Å, β = 101.00 °
Mn ×4 at 0.8551 0.9400 0.8532
Cu ×4 at 0.2189 0.2578 0.9272
Cu ×4 at 0.2606 0.5874 0.8094
P ×4 at 0.6819 0.5998 0.7290
P ×4 at 0.3886 0.7692 0.9445
O ×4 at 0.8017 0.6490 0.8016
O ×4 at 0.8149 0.3994 0.7037
O ×4 at 0.6995 0.7823 0.6788
O ×4 at 0.3922 0.5523 0.7263
O ×4 at 0.4581 0.7279 0.0190
O ×4 at 0.2299 0.5721 0.9074
O ×4 at 0.6086 0.8277 0.9115
O ×4 at 0.1699 0.9527 0.9326
O ×4 at 0.1050 0.7244 0.6196
Volume 160.3 Å³ per formula unit, formation energy −2413 kJ/mol

### Sr3LaC2N4F5
Space group Cm (No. 8), 30 atoms in the conventional cell
Cell: a = 6.539 Å, b = 11.497 Å, c = 6.508 Å, β = 119.84 °
Sr ×2 at 0.5706 0.0000 0.6708
Sr ×4 at 0.2457 0.8420 0.0027
La ×2 at 0.9026 0.0000 0.3360
C ×4 at 0.7592 0.7515 0.4951
N ×4 at 0.8326 0.8409 0.6133
N ×4 at 0.6876 0.6627 0.3741
F ×2 at 0.4837 0.5000 0.0078
F ×2 at 0.7315 0.5000 0.7405
F ×2 at 0.4950 0.0000 0.2589
F ×4 at 0.1333 0.6387 0.0079
Volume 212.2 Å³ per formula unit, formation energy −3674 kJ/mol

### Y4N2Se3
Space group C2/m (No. 12), 18 atoms in the conventional cell
Cell: a = 13.217 Å, b = 3.905 Å, c = 10.169 Å, β = 129.57 °
Y ×4 at 0.2587 0.5000 0.6416
Y ×4 at 0.9405 0.5000 0.1502
Se ×2 at 0.0000 0.0000 0.0000
Se ×4 at 0.1703 0.0000 0.7757
N ×4 at 0.1464 0.5000 0.3613
Volume 202.3 Å³ per formula unit, formation energy −1806 kJ/mol

### K2Mg5Cu3As6O24
Space group P1 (No. 1), 40 atoms in the conventional cell
Cell: a = 6.741 Å, b = 8.753 Å, c = 8.789 Å, α = 92.42 °, β = 105.40 °, γ = 106.23 °
K ×1 at 0.2475 0.9860 0.0142
K ×1 at 0.7544 0.0220 0.9830
Mg ×1 at 0.2499 0.2547 0.7430
Mg ×1 at 0.7473 0.7439 0.2557
Mg ×1 at 0.3713 0.9409 0.6252
Mg ×1 at 0.8713 0.6202 0.9398
Mg ×1 at 0.6290 0.0607 0.3760
Cu ×1 at 0.2481 0.5046 0.5026
Cu ×1 at 0.7474 0.4971 0.4994
Cu ×1 at 0.1544 0.3846 0.0731
As ×1 at 0.3749 0.6456 0.8805
As ×1 at 0.1305 0.1258 0.3524
As ×1 at 0.6267 0.3512 0.1209
As ×1 at 0.8695 0.8760 0.6461
As ×1 at 0.7537 0.2852 0.7125
As ×1 at 0.2463 0.7171 0.2890
O ×1 at 0.3833 0.3258 0.9877
O ×1 at 0.1152 0.0059 0.6657
O ×1 at 0.6184 0.6689 0.0094
O ×1 at 0.8843 0.9949 0.3285
O ×1 at 0.2299 0.5182 0.2814
O ×1 at 0.2559 0.7273 0.4854
O ×1 at 0.7692 0.4838 0.7240
O ×1 at 0.7380 0.2753 0.5144
O ×1 at 0.1887 0.2769 0.4996
O ×1 at 0.3192 0.5012 0.7275
O ×1 at 0.8097 0.7241 0.4987
O ×1 at 0.6752 0.4970 0.2723
O ×1 at 0.8181 0.4058 0.0288
O ×1 at 0.6769 0.9669 0.5926
O ×1 at 0.1820 0.5865 0.9746
O ×1 at 0.3194 0.0314 0.4034
O ×1 at 0.9742 0.2446 0.8177
O ×1 at 0.5255 0.1751 0.7470
O ×1 at 0.0239 0.7507 0.1754
O ×1 at 0.4729 0.8244 0.2514
O ×1 at 0.6214 0.1751 0.1851
O ×1 at 0.8740 0.8121 0.8218
O ×1 at 0.3730 0.8215 0.8179
O ×1 at 0.1294 0.1910 0.1762
Volume 476.3 Å³ per formula unit, formation energy −7731 kJ/mol

### PrAuGe
Space group P6_3mc (No. 186), 6 atoms in the conventional cell
Cell: a = 4.437 Å, c = 7.724 Å
Pr ×2 at 0.0000 0.0000 0.7508
Ge ×2 at 0.6667 0.3333 0.9681
Au ×2 at 0.6667 0.3333 0.5211
Volume 65.9 Å³ per formula unit, formation energy −265 kJ/mol